Relaxed crystal structures (computed, machine-learned potential, ±0.04 eV/atom)

### BaSrDyNbO6
Space group F-43m (No. 216), 40 atoms in the conventional cell
Cell: a = 8.377 Å
Ba ×4 at 0.0000 0.5000 0.5000
Sr ×4 at 0.5000 0.5000 0.5000
Dy ×4 at 0.7500 0.7500 0.2500
Nb ×4 at 0.7500 0.7500 0.7500
O ×24 at 0.5138 0.2500 0.2500
Volume 146.9 Å³ per formula unit, formation energy -3.390 eV/atom
Same arrangement of atoms: NaSrInWO6, CaEuYVO6, NaSrCeNbO6, SrCaEuSeO6

### BaNi4DyO12
Space group Pm (No. 6), 18 atoms in the conventional cell
Cell: a = 5.280 Å, b = 7.217 Å, c = 5.283 Å, β = 92.67 °
Ba ×1 at 0.4974 0.5000 0.4972
Dy ×1 at 0.9878 0.0000 0.0030
Ni ×2 at 0.5122 0.7517 0.0004
Ni ×2 at 0.9922 0.7477 0.5098
O ×2 at 0.2398 0.8127 0.7622
O ×2 at 0.8071 0.7017 0.2005
O ×2 at 0.2460 0.7738 0.2371
O ×2 at 0.7283 0.1966 0.7301
O ×1 at 0.5623 0.0000 0.0987
O ×1 at 0.4243 0.5000 0.9797
O ×1 at 0.9681 0.0000 0.4331
O ×1 at 0.0090 0.5000 0.6081
Volume 201.1 Å³ per formula unit, formation energy -1.017 eV/atom

### Ba2DyPaO6
Space group Fm-3m (No. 225), 40 atoms in the conventional cell
Cell: a = 8.776 Å
Ba ×8 at 0.2500 0.7500 0.7500
Dy ×4 at 0.0000 0.0000 0.5000
Pa ×4 at 0.0000 0.0000 0.0000
O ×24 at 0.7462 0.0000 0.5000
Volume 169.0 Å³ per formula unit, formation energy -3.681 eV/atom
Same arrangement of atoms: Rb2KEuCl6, Ba2YZrO6, Rb2NaScCl6, Ba2PuTaO6